Crystal structures (calculated, ±3 kJ/mol per atom)

Na5ScC4O14
Space group P-42_1c (No. 114), 48 atoms in the conventional cell
Cell: a = 7.258 Å, c = 11.467 Å
Na ×2 at 0.0000 0.0000 0.5000; neighbours 4 O at 2.32 Å
Na ×8 at 0.7116 0.7847 0.7049; neighbours 7 O at 2.28–2.97 Å
Sc ×2 at 0.5000 0.5000 0.5000; neighbours 8 O at 2.20–2.22 Å
C ×8 at 0.7974 0.6602 0.4209; neighbours 3 O at 1.26–1.30 Å
O ×8 at 0.6790 0.5771 0.3534; neighbours 1 C at 1.30 Å, 1 Sc at 2.20 Å, 2 Na at 2.31–2.33 Å
O ×8 at 0.7659 0.6417 0.5311; neighbours 1 C at 1.29 Å, 1 Sc at 2.22 Å, 1 Na at 2.28 Å
O ×8 at 0.9272 0.7542 0.3789; neighbours 1 C at 1.26 Å, 3 Na at 2.32–2.53 Å
O ×4 at 0.0000 0.5000 0.6697; neighbours 4 Na at 2.62–2.97 Å
Volume 302.0 Å³ per formula unit, formation energy -4048 kJ/mol

Na3SnSiCO7
Space group P2_1/m (No. 11), 26 atoms in the conventional cell
Cell: a = 5.102 Å, b = 6.766 Å, c = 9.296 Å, β = 91.54 °
Na ×2 at 0.7172 0.2500 0.9075; neighbours 6 O at 2.30–2.72 Å
Na ×4 at 0.2481 0.0011 0.7481; neighbours 7 O at 2.29–2.86 Å
Si ×2 at 0.7911 0.2500 0.5875; neighbours 4 O at 1.63 Å
Sn ×2 at 0.7308 0.7500 0.6347; neighbours 6 O at 2.05–2.75 Å
C ×2 at 0.7751 0.7500 0.9486; neighbours 3 O at 1.28–1.30 Å
O ×2 at 0.2503 0.2500 0.9146; neighbours 1 C at 1.28 Å, 4 Na at 2.29–2.72 Å
O ×2 at 0.5658 0.7500 0.8659; neighbours 1 C at 1.30 Å, 1 Sn at 2.33 Å, 3 Na at 2.57 Å
O ×2 at 0.0025 0.7500 0.8939; neighbours 1 C at 1.28 Å, 3 Na at 2.30–2.53 Å, 1 Sn at 2.75 Å
O ×4 at 0.7034 0.0595 0.6822; neighbours 1 Si at 1.63 Å, 1 Sn at 2.15 Å, 3 Na at 2.45–2.86 Å
O ×2 at 0.1114 0.2500 0.5759; neighbours 1 Si at 1.64 Å, 1 Sn at 2.14 Å, 2 Na at 2.41 Å
O ×2 at 0.3414 0.7500 0.5752; neighbours 1 Si at 1.64 Å, 1 Sn at 2.05 Å, 2 Na at 2.39 Å
Volume 160.4 Å³ per formula unit, formation energy -2677 kJ/mol